# Relaxed crystal structure (calculated, ±0.05 eV/atom)

### Sc2Nb3Si3
Space group Amm2 (No. 38), 32 atoms in the conventional cell
Cell: a = 5.340 Å, b = 13.394 Å, c = 7.651 Å
Sc ×2 at 0.0000 0.0000 0.2434; neighbours 5 Si at 2.67–2.89 Å, 8 Nb at 3.26–3.31 Å, 2 Sc at 3.28 Å
Sc ×4 at 0.0000 0.3750 0.3748; neighbours 5 Si at 2.65–2.89 Å, 6 Nb at 3.22–3.31 Å, 4 Sc at 3.28–3.35 Å
Sc ×2 at 0.5000 0.5000 0.2512; neighbours 5 Si at 2.66–2.90 Å, 6 Nb at 3.24–3.40 Å, 4 Sc at 3.29 Å
Nb ×4 at 0.5000 0.1311 0.1313; neighbours 5 Si at 2.64–2.86 Å, 5 Nb at 3.15–3.51 Å, 5 Sc at 3.31–3.40 Å
Nb ×8 at 0.7504 0.3333 0.9994; neighbours 4 Nb at 2.67–3.18 Å, 6 Si at 2.70–2.74 Å, 4 Sc at 3.22–3.26 Å
Si ×2 at 0.0000 0.5000 0.1027; neighbours 5 Sc at 2.67–2.90 Å, 4 Nb at 2.72 Å
Si ×4 at 0.0000 0.1974 0.1974; neighbours 3 Sc at 2.65–2.74 Å, 6 Nb at 2.70–2.86 Å
Si ×2 at 0.5000 0.5000 0.8890; neighbours 6 Nb at 2.64–2.74 Å, 3 Sc at 2.77–2.89 Å
Si ×4 at 0.5000 0.3038 0.3046; neighbours 6 Nb at 2.65–2.72 Å, 3 Sc at 2.66–2.89 Å
Volume 136.8 Å³ per formula unit, formation energy −0.735 eV/atom

# Relaxed crystal structures (±5 kJ/mol per atom)

### Sc2Nb3Si4
Space group Pnma (No. 62), 36 atoms in the conventional cell
Cell: a = 6.674 Å, b = 13.054 Å, c = 6.859 Å
Sc ×8 at 0.5016 0.9050 0.1736
Nb ×8 at 0.6628 0.8750 0.6749
Nb ×4 at 0.8376 0.7500 0.9946
Si ×8 at 0.6680 0.0394 0.4665
Si ×4 at 0.4608 0.7500 0.8872
Si ×4 at 0.7056 0.7500 0.3623
Volume 149.4 Å³ per formula unit, formation energy −731 kJ/mol

### Sc3Nb2Si4
Space group Pnma (No. 62), 36 atoms in the conventional cell
Cell: a = 6.687 Å, b = 13.164 Å, c = 6.903 Å
Sc ×4 at 0.6691 0.7500 0.5058
Sc ×8 at 0.8453 0.8744 0.1724
Nb ×8 at 0.4985 0.4092 0.1785
Si ×4 at 0.5420 0.7500 0.0901
Si ×4 at 0.8019 0.7500 0.8567
Si ×8 at 0.6799 0.9628 0.4654
Volume 151.9 Å³ per formula unit, formation energy −543 kJ/mol

### ScNbTc2
Space group Fm-3m (No. 225), 16 atoms in the conventional cell
Cell: a = 6.373 Å
Sc ×4 at 0.5000 0.5000 0.0000
Nb ×4 at 0.5000 0.0000 0.0000
Tc ×8 at 0.7500 0.7500 0.2500
Volume 64.7 Å³ per formula unit, formation energy −98 kJ/mol
Same arrangement of atoms: TiVRu2, Ti2ReNi, Ta2RuOs, Ta2VRu